## Crystal structures (computed, ±3 kJ/mol per atom)

### ZnCl2
Space group P2_1/c (No. 14), 36 atoms in the conventional cell
Cell: a = 6.467 Å, b = 11.127 Å, c = 13.678 Å, β = 117.98 °
Zn ×4 at 0.8541 0.1641 0.6847; neighbours 4 Cl at 2.27 Å
Zn ×4 at 0.2340 0.8272 0.0683; neighbours 4 Cl at 2.27 Å
Zn ×4 at 0.6427 0.4986 0.8116; neighbours 4 Cl at 2.27 Å
Cl ×4 at 0.9583 0.8297 0.1267; neighbours 2 Zn at 2.27 Å
Cl ×4 at 0.5450 0.0022 0.8767; neighbours 2 Zn at 2.28 Å
Cl ×4 at 0.0461 0.8310 0.8794; neighbours 2 Zn at 2.27 Å
Cl ×4 at 0.4759 0.6644 0.1269; neighbours 2 Zn at 2.28 Å
Cl ×4 at 0.0367 0.0037 0.3751; neighbours 2 Zn at 2.27 Å
Cl ×4 at 0.5390 0.8341 0.3749; neighbours 2 Zn at 2.28 Å
Volume 72.4 Å³ per formula unit, formation energy -419 kJ/mol

### ZnCl2
Space group Pna2_1 (No. 33), 12 atoms in the conventional cell
Cell: a = 6.388 Å, b = 7.552 Å, c = 6.081 Å
Zn ×4 at 0.0849 0.8757 0.3743; neighbours 4 Cl at 2.27 Å
Cl ×4 at 0.0800 0.3723 0.9991; neighbours 2 Zn at 2.27 Å
Cl ×4 at 0.5738 0.6257 0.9994; neighbours 2 Zn at 2.27 Å
Volume 73.3 Å³ per formula unit, formation energy -419 kJ/mol

### ZrCl2
Space group P-1 (No. 2), 18 atoms in the conventional cell
Cell: a = 7.853 Å, b = 8.046 Å, c = 8.111 Å, α = 107.84 °, β = 107.86 °, γ = 107.10 °
Zr ×2 at 0.7219 0.9678 0.9051; neighbours 5 Cl at 2.53–2.90 Å
Zr ×2 at 0.1095 0.3170 0.0378; neighbours 5 Cl at 2.46–2.77 Å
Zr ×2 at 0.9640 0.8882 0.6852; neighbours 5 Cl at 2.47–2.75 Å
Cl ×2 at 0.8498 0.5370 0.6213; neighbours 2 Zr at 2.52 Å
Cl ×2 at 0.9204 0.7720 0.3124; neighbours 3 Zr at 2.61–2.75 Å
Cl ×2 at 0.6831 0.0758 0.2201; neighbours 3 Zr at 2.54–2.90 Å
Cl ×2 at 0.2354 0.6947 0.0822; neighbours 3 Zr at 2.54–2.77 Å
Cl ×2 at 0.6197 0.8499 0.5477; neighbours 2 Zr at 2.47–2.53 Å
Cl ×2 at 0.4605 0.3761 0.1521; neighbours 2 Zr at 2.46–2.53 Å
Volume 69.9 Å³ per formula unit, formation energy -535 kJ/mol

### ZrCl2
Space group R3m (No. 160), 9 atoms in the conventional cell
Cell: a = 3.365 Å, c = 19.319 Å
Zr ×3 at 0.0000 0.0000 0.0001; neighbours 6 Cl at 2.59 Å
Cl ×3 at 0.3333 0.6667 0.0886; neighbours 3 Zr at 2.59 Å
Cl ×3 at 0.0000 0.0000 0.2451; neighbours 3 Zr at 2.59 Å
Volume 63.1 Å³ per formula unit, formation energy -557 kJ/mol
Same arrangement of atoms: MoSe2, NbSe2, WS2, TaSe2

### ZrCl3
Space group C2/m (No. 12), 48 atoms in the conventional cell
Cell: a = 23.164 Å, b = 13.133 Å, c = 6.619 Å, β = 105.82 °
Zr ×4 at 0.5842 0.5000 0.1685; neighbours 6 Cl at 2.51–2.56 Å
Zr ×8 at 0.7071 0.6178 0.4139; neighbours 6 Cl at 2.51–2.58 Å
Cl ×4 at 0.5218 0.5000 0.7847; neighbours 2 Zr at 2.56 Å
Cl ×8 at 0.6432 0.6329 0.0372; neighbours 2 Zr at 2.51–2.54 Å
Cl ×8 at 0.6013 0.6327 0.4527; neighbours 2 Zr at 2.52–2.54 Å
Cl ×4 at 0.7746 0.5000 0.2828; neighbours 2 Zr at 2.52 Å
Cl ×4 at 0.7291 0.5000 0.7245; neighbours 2 Zr at 2.51 Å
Cl ×8 at 0.7284 0.7500 0.7124; neighbours 2 Zr at 2.57 Å
Volume 161.4 Å³ per formula unit, formation energy -750 kJ/mol

### ZrCl4
Space group P2/c (No. 13), 10 atoms in the conventional cell
Cell: a = 6.266 Å, b = 7.325 Å, c = 6.185 Å, β = 108.92 °
Zr ×2 at 0.0000 0.8330 0.2500; neighbours 6 Cl at 2.31–2.65 Å
Cl ×4 at 0.7416 0.3673 0.5164; neighbours 1 Zr at 2.31 Å
Cl ×4 at 0.2303 0.8913 0.9956; neighbours 2 Zr at 2.49–2.65 Å
Volume 134.3 Å³ per formula unit, formation energy -988 kJ/mol

* * *

## Crystal structures (±0.03 eV per atom)

### ZrCl
Space group R-3m (No. 166), 12 atoms in the conventional cell
Cell: a = 3.411 Å, c = 26.513 Å
Zr ×6; neighbours 3 Cl at 2.62 Å
Cl ×6; neighbours 3 Zr at 2.62 Å
Volume 44.5 Å³ per formula unit, formation energy -3.01 eV per formula unit

### ZrCl3
Space group P-62m (No. 189), 8 atoms in the conventional cell
Cell: a = 6.295 Å, c = 6.077 Å
Zr ×2; neighbours 6 Cl at 2.51–2.56 Å
Cl ×3; neighbours 2 Zr at 2.51 Å
Cl ×3; neighbours 2 Zr at 2.56 Å
Volume 104.3 Å³ per formula unit, formation energy -8.03 eV per formula unit

### ZrCl3
Space group P-1 (No. 2), 8 atoms in the conventional cell
Cell: a = 6.138 Å, b = 6.154 Å, c = 6.957 Å, α = 90.02 °, β = 115.88 °, γ = 118.07 °
Zr ×2; neighbours 6 Cl at 2.48–2.66 Å
Cl ×2; neighbours 2 Zr at 2.49–2.65 Å
Cl ×2; neighbours 2 Zr at 2.48 Å
Cl ×2; neighbours 2 Zr at 2.49–2.66 Å
Volume 100.7 Å³ per formula unit, formation energy -8.02 eV per formula unit

### Co
Space group Fd-3m (No. 227), 24 atoms in the conventional cell
Cell: a = 6.487 Å
Co ×8; neighbours 16 Co at 2.69–2.81 Å
Co ×16; neighbours 12 Co at 2.29–2.69 Å
Volume 11.4 Å³ per formula unit, formation energy 0.18 eV per formula unit